# Relaxed crystal structures (calculated, machine-learned potential, ±1.5 kcal/mol per atom)

DyInO3
Space group Amm2 (No. 38), 10 atoms in the conventional cell
Cell: a = 3.588 Å, b = 4.191 Å, c = 10.777 Å
Dy ×2 at 0.0000 0.5000 0.3442; neighbours 6 O at 2.25–2.33 Å
In ×2 at 0.5000 0.0000 0.5318; neighbours 5 O at 2.02–2.16 Å
O ×2 at 0.5000 0.0000 0.7189; neighbours 1 In at 2.02 Å, 2 Dy at 2.25 Å
O ×2 at 0.0000 0.0000 0.4235; neighbours 2 In at 2.14 Å, 2 Dy at 2.26 Å
O ×2 at 0.5000 0.5000 0.4819; neighbours 2 In at 2.16 Å, 2 Dy at 2.33 Å
Volume 81.0 Å³ per formula unit, formation energy −323 kcal/mol

Al2FeO4
Space group Fd-3m (No. 227), 56 atoms in the conventional cell, origin choice 2
Cell: a = 8.120 Å
Al ×16 at 0.7500 0.0000 0.7500; neighbours 6 O at 1.91 Å
Fe ×8 at 0.6250 0.1250 0.1250; neighbours 4 O at 1.97 Å
O ×32 at 0.4847 0.2653 0.9847; neighbours 3 Al at 1.91 Å, 1 Fe at 1.97 Å
Volume 66.9 Å³ per formula unit, formation energy −469 kcal/mol

MgMoW3Te4S4
Space group P1 (No. 1), 13 atoms in the conventional cell
Cell: a = 3.312 Å, b = 3.312 Å, c = 29.378 Å, α = 86.81 °, β = 86.79 °, γ = 60.00 °
Mg ×1 at 0.8811 0.5291 0.1235; neighbours 2 Te at 3.10–3.14 Å, 6 Mg at 3.31 Å
Te ×1 at 0.8418 0.4975 0.2307; neighbours 3 W at 2.68 Å, 1 Mg at 3.14 Å
Te ×1 at 0.9110 0.5692 0.0179; neighbours 3 Mo at 2.68 Å, 1 Mg at 3.10 Å
Te ×1 at 0.9537 0.6115 0.8895; neighbours 3 Mo at 2.69 Å
Te ×1 at 0.7988 0.4555 0.3595; neighbours 3 W at 2.69 Å
Mo ×1 at 0.5989 0.2570 0.9539; neighbours 6 Te at 2.68 Å, 6 Mo at 3.31 Å
W ×1 at 0.7469 0.4094 0.5211; neighbours 6 S at 2.44 Å
W ×1 at 0.0038 0.6744 0.7277; neighbours 6 S at 2.44 Å
W ×1 at 0.1537 0.8099 0.2950; neighbours 6 Te at 2.68 Å, 6 W at 3.31 Å
S ×1 at 0.6877 0.3581 0.6759; neighbours 3 W at 2.44 Å
S ×1 at 0.0630 0.7258 0.5728; neighbours 3 W at 2.44 Å
S ×1 at 0.0975 0.7597 0.4693; neighbours 3 W at 2.44 Å
S ×1 at 0.6532 0.3241 0.7794; neighbours 3 W at 2.44 Å
Volume 278.5 Å³ per formula unit, formation energy −127 kcal/mol

Sr3Ca5Mn8O21
Space group P1 (No. 1), 37 atoms in the conventional cell
Cell: a = 7.532 Å, b = 7.576 Å, c = 7.645 Å, α = 92.71 °, β = 90.26 °, γ = 90.56 °
Sr ×1 at 0.7553 0.7518 0.2508; neighbours 10 O at 2.49–3.06 Å
Sr ×1 at 0.7379 0.2561 0.2583; neighbours 12 O at 2.54–3.30 Å
Sr ×1 at 0.7489 0.7363 0.7591; neighbours 9 O at 2.44–3.09 Å
Ca ×1 at 0.2581 0.7455 0.2518; neighbours 9 O at 2.32–3.01 Å
Ca ×1 at 0.2650 0.2664 0.2717; neighbours 10 O at 2.38–3.13 Å
Ca ×1 at 0.7146 0.2541 0.7401; neighbours 10 O at 2.27–3.11 Å
Ca ×1 at 0.2710 0.7502 0.7487; neighbours 9 O at 2.32–3.14 Å
Ca ×1 at 0.2524 0.2615 0.7561; neighbours 11 O at 2.38–3.14 Å
Mn ×1 at 0.0013 0.0259 0.0088; neighbours 4 O at 1.82–1.89 Å
Mn ×1 at 0.0010 0.4789 0.9975; neighbours 5 O at 1.89–2.03 Å
Mn ×1 at 0.4951 0.9943 0.9959; neighbours 6 O at 1.90–1.99 Å
Mn ×1 at 0.4973 0.5008 0.0052; neighbours 6 O at 1.88–1.96 Å
Mn ×1 at 0.0082 0.0020 0.4914; neighbours 5 O at 1.90–2.02 Å
Mn ×1 at 0.0075 0.5119 0.5093; neighbours 6 O at 1.89–1.97 Å
Mn ×1 at 0.4950 0.0047 0.5021; neighbours 5 O at 1.88–1.95 Å
Mn ×1 at 0.4990 0.4991 0.5076; neighbours 5 O at 1.89–1.93 Å
O ×1 at 0.9713 0.2283 0.8937; neighbours 2 Mn at 1.82–2.03 Å, 2 Ca at 2.27–2.38 Å, 1 Sr at 3.30 Å
O ×1 at 0.4636 0.7471 0.0129; neighbours 2 Mn at 1.88 Å, 2 Ca at 2.40–2.48 Å, 2 Sr at 2.84–2.90 Å
O ×1 at 0.5198 0.2458 0.9876; neighbours 2 Mn at 1.92–1.94 Å, 3 Ca at 2.40–2.90 Å, 1 Sr at 2.63 Å
O ×1 at 0.9623 0.7575 0.5162; neighbours 2 Mn at 1.89 Å, 2 Sr at 2.47–2.55 Å, 2 Ca at 2.92–3.01 Å
O ×1 at 0.0498 0.2560 0.5034; neighbours 2 Mn at 1.94–1.97 Å, 3 Ca at 2.41–3.11 Å, 1 Sr at 3.00 Å
O ×1 at 0.4605 0.2525 0.5156; neighbours 2 Mn at 1.89 Å, 3 Ca at 2.38–2.56 Å, 1 Sr at 2.88 Å
O ×1 at 0.0376 0.9563 0.2308; neighbours 2 Mn at 1.82–2.02 Å, 2 Ca at 2.33–2.90 Å, 2 Sr at 2.63–3.22 Å
O ×1 at 0.9859 0.4947 0.2518; neighbours 2 Mn at 1.95–1.97 Å, 2 Sr at 2.59–2.62 Å, 2 Ca at 2.74–2.78 Å
O ×1 at 0.4711 0.0031 0.2496; neighbours 2 Mn at 1.94 Å, 2 Ca at 2.52–2.54 Å, 2 Sr at 2.76–2.88 Å
O ×1 at 0.5175 0.5103 0.2605; neighbours 2 Mn at 1.90–1.96 Å, 2 Sr at 2.55 Å, 2 Ca at 2.64–2.66 Å
O ×1 at 0.0371 0.5502 0.7635; neighbours 2 Mn at 1.91–1.96 Å, 2 Ca at 2.32–2.73 Å, 1 Sr at 2.60 Å
O ×1 at 0.5241 0.9665 0.7442; neighbours 2 Mn at 1.90–1.94 Å, 1 Sr at 2.45 Å, 3 Ca at 2.50–3.04 Å
O ×1 at 0.4787 0.5163 0.7550; neighbours 2 Mn at 1.90–1.93 Å, 3 Ca at 2.38–2.68 Å, 1 Sr at 2.62 Å
O ×1 at 0.7574 0.9662 0.0136; neighbours 2 Mn at 1.89–1.99 Å, 3 Sr at 2.49–2.82 Å, 1 Ca at 3.11 Å
O ×1 at 0.7525 0.5232 0.9885; neighbours 2 Mn at 1.91–1.93 Å, 3 Sr at 2.44–2.96 Å, 1 Ca at 2.73 Å
O ×1 at 0.2384 0.0061 0.9429; neighbours 2 Mn at 1.86–1.98 Å, 3 Ca at 2.40–3.13 Å
O ×1 at 0.2488 0.4641 0.0317; neighbours 2 Mn at 1.89 Å, 4 Ca at 2.43–3.14 Å
O ×1 at 0.7531 0.0290 0.4920; neighbours 2 Mn at 1.93–1.95 Å, 1 Ca at 2.51 Å, 3 Sr at 2.54–3.09 Å
O ×1 at 0.7534 0.4771 0.5309; neighbours 2 Mn at 1.93 Å, 1 Ca at 2.40 Å, 3 Sr at 2.56–3.06 Å
O ×1 at 0.2525 0.9520 0.5278; neighbours 2 Mn at 1.88–1.90 Å, 3 Ca at 2.34–2.86 Å
O ×1 at 0.2567 0.5581 0.4836; neighbours 2 Mn at 1.89–1.92 Å, 4 Ca at 2.32–3.14 Å
Volume 435.7 Å³ per formula unit, formation energy −2165 kcal/mol

ThCoGa4
Space group Cmcm (No. 63), 24 atoms in the conventional cell
Cell: a = 4.133 Å, b = 15.646 Å, c = 6.529 Å
Th ×4 at 0.5000 0.3850 0.7500; neighbours 13 Ga at 3.01–3.32 Å, 4 Co at 3.24–3.69 Å, 4 Th at 4.13–4.86 Å
Ga ×4 at 0.0000 0.5000 0.5000; neighbours 6 Ga at 2.90–3.00 Å, 4 Th at 3.19 Å
Ga ×8 at 0.0000 0.3097 0.4452; neighbours 3 Co at 2.39–2.49 Å, 6 Ga at 2.55–3.00 Å, 3 Th at 3.10–3.30 Å
Ga ×4 at 0.5000 0.4228 0.2500; neighbours 1 Co at 2.32 Å, 8 Ga at 2.90–3.00 Å, 3 Th at 3.01–3.32 Å
Co ×4 at 0.0000 0.2255 0.7500; neighbours 7 Ga at 2.32–2.49 Å, 4 Th at 3.24–3.69 Å
Volume 105.6 Å³ per formula unit, formation energy −78 kcal/mol

Eu2YWO6
Space group Fm-3m (No. 225), 40 atoms in the conventional cell
Cell: a = 8.248 Å
Eu ×8 at 0.2500 0.7500 0.2500; neighbours 12 O at 2.92 Å
Y ×4 at 0.5000 0.5000 0.0000; neighbours 6 O at 2.18 Å
W ×4 at 0.0000 0.0000 0.5000; neighbours 6 O at 1.95 Å
O ×24 at 0.2359 0.5000 0.0000; neighbours 1 W at 1.95 Å, 1 Y at 2.18 Å, 4 Eu at 2.92 Å
Volume 140.3 Å³ per formula unit, formation energy −709 kcal/mol

Ba2Nb6Te2O21
Space group C2/m (No. 12), 62 atoms in the conventional cell
Cell: a = 16.686 Å, b = 5.670 Å, c = 9.597 Å, β = 96.76 °
Ba ×4 at 0.8602 0.0000 0.4718; neighbours 11 O at 2.79–3.18 Å
Nb ×4 at 0.6771 0.0000 0.1690; neighbours 6 O at 1.84–2.19 Å
Nb ×4 at 0.9811 0.5000 0.3380; neighbours 6 O at 1.82–2.19 Å
Nb ×4 at 0.5978 0.5000 0.9144; neighbours 6 O at 1.91–2.04 Å
Te ×4 at 0.7251 0.0000 0.7503; neighbours 3 O at 1.87 Å
O ×4 at 0.5814 0.0000 0.2805; neighbours 2 Nb at 1.82–2.02 Å
O ×4 at 0.7908 0.0000 0.1490; neighbours 2 Nb at 1.93–2.02 Å, 1 Ba at 3.18 Å
O ×2 at 0.5000 0.5000 0.0000; neighbours 2 Nb at 1.91 Å
O ×8 at 0.5663 0.7415 0.7793; neighbours 2 Nb at 1.92–1.96 Å, 1 Ba at 3.14 Å
O ×8 at 0.8550 0.7516 0.9452; neighbours 2 Nb at 1.84–2.04 Å
O ×4 at 0.0000 0.2766 0.5000; neighbours 2 Nb at 2.00 Å, 2 Ba at 2.80 Å
O ×4 at 0.8583 0.5000 0.3981; neighbours 1 Te at 1.87 Å, 1 Nb at 2.19 Å, 2 Ba at 2.92 Å
O ×8 at 0.7187 0.2584 0.3315; neighbours 1 Te at 1.88 Å, 1 Nb at 2.19 Å, 2 Ba at 2.79–2.96 Å
Volume 450.9 Å³ per formula unit, formation energy −1907 kcal/mol

IrReN5Br6Cl
Space group P1 (No. 1), 56 atoms in the conventional cell
Cell: a = 9.857 Å, b = 9.920 Å, c = 16.666 Å, α = 83.69 °, β = 76.22 °, γ = 73.78 °
Re ×1 at 0.8757 0.7827 0.1884; neighbours 6 Br at 2.34–2.90 Å
Re ×1 at 0.1021 0.2320 0.8220; neighbours 6 Br at 2.34–2.86 Å
Re ×1 at 0.5061 0.6816 0.6506; neighbours 6 Br at 2.37–2.66 Å
Re ×1 at 0.4991 0.3130 0.3563; neighbours 6 Br at 2.37–2.65 Å
Ir ×1 at 0.6888 0.5458 0.0462; neighbours 2 N at 1.70 Å, 1 Cl at 2.26 Å, 1 Br at 2.44 Å
Ir ×1 at 0.3194 0.4140 0.9608; neighbours 2 N at 1.70 Å, 1 Cl at 2.27 Å, 1 Br at 2.44 Å
Ir ×1 at 0.9159 0.6458 0.5982; neighbours 1 N at 1.63 Å, 1 Cl at 2.26 Å, 2 Br at 2.46–2.64 Å
Ir ×1 at 0.0951 0.3710 0.4048; neighbours 1 N at 1.63 Å, 1 Cl at 2.26 Å, 2 Br at 2.45–2.62 Å
Br ×1 at 0.8470 0.7014 0.0328; neighbours 1 Ir at 2.44 Å, 1 Re at 2.90 Å
Br ×1 at 0.1559 0.2627 0.9792; neighbours 1 Ir at 2.44 Å, 1 Re at 2.86 Å
Br ×1 at 0.1149 0.6125 0.1676; neighbours 1 Re at 2.46 Å
Br ×1 at 0.8796 0.1795 0.9041; neighbours 1 Re at 2.45 Å
Br ×1 at 0.7688 0.5925 0.2429; neighbours 1 Re at 2.40 Å
Br ×1 at 0.9936 0.4807 0.8399; neighbours 1 Re at 2.42 Å
Br ×1 at 0.6302 0.9366 0.1973; neighbours 1 Re at 2.45 Å
Br ×1 at 0.3275 0.2912 0.7472; neighbours 1 Re at 2.47 Å
Br ×1 at 0.9707 0.9384 0.0815; neighbours 1 Re at 2.42 Å
Br ×1 at 0.2420 0.0002 0.8548; neighbours 1 Re at 2.41 Å
Br ×1 at 0.9068 0.8654 0.3072; neighbours 1 Re at 2.34 Å
Br ×1 at 0.0500 0.1956 0.6973; neighbours 1 Re at 2.34 Å
Br ×1 at 0.7137 0.7135 0.7178; neighbours 1 Ir at 2.46 Å, 1 Re at 2.66 Å
Br ×1 at 0.2966 0.2630 0.2939; neighbours 1 Ir at 2.45 Å, 1 Re at 2.64 Å
Br ×1 at 0.7078 0.6927 0.5155; neighbours 1 Re at 2.64 Å, 1 Ir at 2.64 Å
Br ×1 at 0.2922 0.3327 0.4924; neighbours 1 Ir at 2.62 Å, 1 Re at 2.65 Å
Br ×1 at 0.6250 0.4345 0.6537; neighbours 1 Re at 2.40 Å
Br ×1 at 0.3868 0.5588 0.3364; neighbours 1 Re at 2.40 Å
Br ×1 at 0.3520 0.6758 0.7834; neighbours 1 Re at 2.37 Å
Br ×1 at 0.6536 0.2771 0.2235; neighbours 1 Re at 2.37 Å
Br ×1 at 0.4404 0.9350 0.6302; neighbours 1 Re at 2.42 Å
Br ×1 at 0.5541 0.0689 0.4034; neighbours 1 Re at 2.41 Å
Br ×1 at 0.3399 0.6530 0.5740; neighbours 1 Re at 2.39 Å
Br ×1 at 0.6698 0.3631 0.4227; neighbours 1 Re at 2.40 Å
N ×1 at 0.5523 0.5859 0.1311; neighbours 1 Ir at 1.70 Å
N ×1 at 0.4390 0.3735 0.8686; neighbours 1 Ir at 1.71 Å
N ×1 at 0.7902 0.3763 0.0476; neighbours 1 Ir at 1.70 Å
N ×1 at 0.2278 0.5864 0.9644; neighbours 1 Ir at 1.70 Å
N ×1 at 0.2884 0.8573 0.2133; neighbours 1 N at 1.10 Å
N ×1 at 0.6960 0.1174 0.7580; neighbours 1 N at 1.10 Å
N ×1 at 0.2740 0.9477 0.1688; neighbours 1 N at 1.10 Å
N ×1 at 0.6351 0.0436 0.7918; neighbours 1 N at 1.10 Å
N ×1 at 0.5761 0.0106 0.9842; neighbours 1 N at 1.10 Å
N ×1 at 0.4881 0.9589 0.9934; neighbours 1 N at 1.10 Å
N ×1 at 0.0096 0.8590 0.7488; neighbours 1 N at 1.10 Å
N ×1 at 0.0057 0.1886 0.2455; neighbours 1 N at 1.10 Å
N ×1 at 0.9580 0.8344 0.8127; neighbours 1 N at 1.10 Å
N ×1 at 0.0236 0.2570 0.1897; neighbours 1 N at 1.10 Å
N ×1 at 0.0295 0.5275 0.6426; neighbours 1 Ir at 1.63 Å
N ×1 at 0.9974 0.4986 0.3566; neighbours 1 Ir at 1.63 Å
N ×1 at 0.2353 0.9477 0.4111; neighbours 1 N at 1.10 Å
N ×1 at 0.7898 0.0311 0.5694; neighbours 1 N at 1.10 Å
N ×1 at 0.2047 0.9874 0.4737; neighbours 1 N at 1.10 Å
N ×1 at 0.8356 0.0340 0.5025; neighbours 1 N at 1.10 Å
Cl ×1 at 0.6045 0.6106 0.9289; neighbours 1 Ir at 2.26 Å
Cl ×1 at 0.4197 0.3309 0.0715; neighbours 1 Ir at 2.27 Å
Cl ×1 at 0.0502 0.7076 0.4773; neighbours 1 Ir at 2.26 Å
Cl ×1 at 0.9480 0.3171 0.5228; neighbours 1 Ir at 2.26 Å
Volume 379.5 Å³ per formula unit, formation energy 57 kcal/mol